Reaction energies between solids at 0 K (calculated)

2 Gd2O3 + 3 ZrBr4 -> 4 GdBr3 + 3 ZrO2
Formation energies (eV): Gd2O3 -19.061; ZrBr4 -7.223; GdBr3 -8.402; ZrO2 -11.399.
ΔE = 4×(-8.402) + 3×(-11.399) − 2×(-19.061) − 3×(-7.223) ≈ -8.01 ± 0.4 eV

3 NaF + NdBr3 -> 3 NaBr + NdF3
Formation energies (eV): NaF -5.973; NdBr3 -8.723; NaBr -3.680; NdF3 -17.610.
ΔE = 3×(-3.680) + 1×(-17.610) − 3×(-5.973) − 1×(-8.723) ≈ -2.01 ± 0.07 eV


2 Gd2O3 + Zr3N4 = 4 GdN + 3 ZrO2
Formation energies (eV): Gd2O3 −19.0610; Zr3N4 −11.7838; GdN −3.4964; ZrO2 −11.3988.
ΔE = 4×(−3.4964) + 3×(−11.3988) − 2×(−19.0610) − 1×(−11.7838) ≈ 1.72 ± 0.6 eV

2 LaBr3 + Lu2O3 = La2O3 + 2 LuBr3
Formation energies (eV): LaBr3 −9.17; Lu2O3 −19.87; La2O3 −18.57; LuBr3 −7.96.
ΔE = 1×(−18.57) + 2×(−7.96) − 2×(−9.17) − 1×(−19.87) = 3.72 ± 0.2 eV

2 Ga2Te3 + 3 ZrO2 = 2 Ga2O3 + 3 ZrTe2
Formation energies (eV): Ga2Te3 −2.044; ZrO2 −11.399; Ga2O3 −11.388; ZrTe2 −3.079.
ΔE = 2×(−11.388) + 3×(−3.079) − 2×(−2.044) − 3×(−11.399) ≈ 6.27 ± 0.6 eV

Ca3N2 + 3 ZnO = 3 CaO + Zn3N2
Formation energies (eV): Ca3N2 −4.216; ZnO −3.652; CaO −6.584; Zn3N2 −0.239.
ΔE = 3×(−6.584) + 1×(−0.239) − 1×(−4.216) − 3×(−3.652) ≈ −4.82 ± 0.4 eV

3 AgI + LuCl3 = 3 AgCl + LuI3
Formation energies (eV): AgI −0.646; LuCl3 −9.879; AgCl −1.321; LuI3 −5.780.
ΔE = 3×(−1.321) + 1×(−5.780) − 3×(−0.646) − 1×(−9.879) ≈ 2.07 ± 0.07 eV

2 RbF + BeSe = Rb2Se + BeF2
Formation energies (eV): RbF −5.78; BeSe −2.11; Rb2Se −3.75; BeF2 −10.73.
ΔE = 1×(−3.75) + 1×(−10.73) − 2×(−5.78) − 1×(−2.11) = −0.81 ± 0.18 eV

3 MgO + Lu2S3 = 3 MgS + Lu2O3
Formation energies (eV): MgO −6.2569; Lu2S3 −11.6899; MgS −3.4912; Lu2O3 −19.8721.
ΔE = 3×(−3.4912) + 1×(−19.8721) − 3×(−6.2569) − 1×(−11.6899) ≈ 0.11 ± 0.3 eV

3 BeI2 + 2 AlF3 = 3 BeF2 + 2 AlI3
Formation energies (eV): BeI2 −2.18; AlF3 −15.70; BeF2 −10.73; AlI3 −3.14.
ΔE = 3×(−10.73) + 2×(−3.14) − 3×(−2.18) − 2×(−15.70) = −0.53 ± 0.12 eV

2 Cs2S + HfBr4 = 4 CsBr + HfS2
Formation energies (eV): Cs2S −3.743; HfBr4 −7.345; CsBr −4.146; HfS2 −5.339.
ΔE = 4×(−4.146) + 1×(−5.339) − 2×(−3.743) − 1×(−7.345) ≈ −7.09 ± 0.3 eV

Al2O3 + 2 LaN = 2 AlN + La2O3
Formation energies (eV): Al2O3 −17.46; LaN −2.82; AlN −3.26; La2O3 −18.57.
ΔE = 2×(−3.26) + 1×(−18.57) − 1×(−17.46) − 2×(−2.82) = −1.99 ± 0.3 eV


Bond lengths by coordination number

bond: Gd–O, Gd–O, Gd–O, Gd–O, Gd–O, Gd–O, Gd–O
neighbours: 4, 6, 7, 8, 9, 10, 12
average length, median (Å): 2.20, 2.27, 2.37, 2.40, 2.45, 2.51, 2.64
average length, middle 80% (Å): 2.16–2.30, 2.21–2.34, 2.34–2.41, 2.37–2.45, 2.41–2.51, 2.45–2.55, 2.57–2.88
crystals: 8, 152, 75, 203, 25, 6, 18
example: Gd3BiO3, NaCaGdSeO6, BaNiGd2O5, NaGdRe4H8O20, Gd2B4O9, Li3GdN6O18, Cu3GdFe4O12


Reaction energies between solids at 0 K

2 Gd2O3 + 3 HfBr4 → 4 GdBr3 + 3 HfO2
Formation energies (eV): Gd2O3 -19.06; HfBr4 -7.34; GdBr3 -8.40; HfO2 -11.63.
ΔE = 4×(-8.40) + 3×(-11.63) − 2×(-19.06) − 3×(-7.34) = -8.35 ± 0.4 eV

Na2Se + 2 AgF → 2 NaF + Ag2Se
Formation energies (eV): Na2Se -3.805; AgF -2.115; NaF -5.973; Ag2Se -0.429.
ΔE = 2×(-5.973) + 1×(-0.429) − 1×(-3.805) − 2×(-2.115) ≈ -4.34 ± 0.2 eV

2 Ga2S3 + 3 ZrO2 → 2 Ga2O3 + 3 ZrS2
Formation energies (eV): Ga2S3 -4.34; ZrO2 -11.40; Ga2O3 -11.39; ZrS2 -5.23.
ΔE = 2×(-11.39) + 3×(-5.23) − 2×(-4.34) − 3×(-11.40) = 4.41 ± 0.4 eV

2 AlI3 + Lu2O3 → Al2O3 + 2 LuI3
Formation energies (eV): AlI3 -3.14; Lu2O3 -19.87; Al2O3 -17.46; LuI3 -5.78.
ΔE = 1×(-17.46) + 2×(-5.78) − 2×(-3.14) − 1×(-19.87) = -2.87 ± 0.2 eV

2 Y2O3 + 3 HfS2 → 2 Y2S3 + 3 HfO2
Formation energies (eV): Y2O3 -19.940; HfS2 -5.339; Y2S3 -12.183; HfO2 -11.631.
ΔE = 2×(-12.183) + 3×(-11.631) − 2×(-19.940) − 3×(-5.339) ≈ -3.36 ± 0.4 eV

6 LiI + Sr3N2 → 2 Li3N + 3 SrI2
Formation energies (eV): LiI -2.820; Sr3N2 -2.964; Li3N -1.739; SrI2 -5.885.
ΔE = 2×(-1.739) + 3×(-5.885) − 6×(-2.820) − 1×(-2.964) ≈ -1.25 ± 0.6 eV

2 Na3N + Nd2Te3 → 3 Na2Te + 2 NdN
Formation energies (eV): Na3N 0.82; Nd2Te3 -8.62; Na2Te -3.33; NdN -3.16.
ΔE = 3×(-3.33) + 2×(-3.16) − 2×(0.82) − 1×(-8.62) = -9.33 ± 0.4 eV

2 CsF + SrI2 → 2 CsI + SrF2
Formation energies (eV): CsF -5.76; SrI2 -5.88; CsI -3.61; SrF2 -12.77.
ΔE = 2×(-3.61) + 1×(-12.77) − 2×(-5.76) − 1×(-5.88) = -2.59 ± 0.05 eV

YF3 + NdI3 → YI3 + NdF3
Formation energies (eV): YF3 -17.9745; NdI3 -6.1550; YI3 -6.5443; NdF3 -17.6104.
ΔE = 1×(-6.5443) + 1×(-17.6104) − 1×(-17.9745) − 1×(-6.1550) ≈ -0.03 ± 0.06 eV

2 LiBr + BaF2 → 2 LiF + BaBr2
Formation energies (eV): LiBr -3.57; BaF2 -12.58; LiF -6.42; BaBr2 -7.75.
ΔE = 2×(-6.42) + 1×(-7.75) − 2×(-3.57) − 1×(-12.58) = -0.87 ± 0.05 eV